Relaxed crystal structures (computed, from a machine-learned potential, ±0.03 eV per atom)

### Rb2InBiF6
Space group Fm-3m (No. 225), 40 atoms in the conventional cell
Cell: a = 9.528 Å
Rb ×8 at 0.7500 0.7500 0.2500; neighbours 12 F at 3.37 Å
In ×4 at 0.5000 0.0000 0.5000; neighbours 6 F at 2.52 Å
Bi ×4 at 0.5000 0.0000 0.0000; neighbours 6 F at 2.24 Å
F ×24 at 0.7351 0.0000 0.0000; neighbours 1 Bi at 2.24 Å, 1 In at 2.52 Å, 4 Rb at 3.37 Å
Volume 216.2 Å³ per formula unit, formation energy -23.92 eV per formula unit
Same arrangement of atoms: Cs2LiPrI6, Na2BiWO6, Sr2MnZrO6, NdEu2SbO6

---

### Li2Ni3O6
Space group C2 (No. 5), 22 atoms in the conventional cell
Cell: a = 4.897 Å, b = 8.485 Å, c = 5.030 Å, β = 109.48 °
Li ×2 at 0.5000 0.1703 0.5000; neighbours 6 O at 2.03–2.18 Å
Li ×2 at 0.0000 0.3283 0.5000; neighbours 6 O at 2.02–2.16 Å
Ni ×2 at 0.5000 0.3368 0.0000; neighbours 6 O at 1.87–2.05 Å
Ni ×2 at 0.0000 0.4989 0.0000; neighbours 6 O at 1.86–1.99 Å
Ni ×2 at 0.0000 0.1670 0.0000; neighbours 6 O at 1.83–1.91 Å
O ×4 at 0.2466 0.0012 0.2043; neighbours 3 Ni at 1.86–1.91 Å, 2 Li at 2.14–2.16 Å
O ×4 at 0.7423 0.1769 0.2073; neighbours 3 Ni at 1.87–1.99 Å, 2 Li at 2.04–2.18 Å
O ×4 at 0.2226 0.3212 0.2259; neighbours 3 Ni at 1.83–2.05 Å, 2 Li at 2.02 Å
Volume 98.5 Å³ per formula unit, formation energy -14.99 eV per formula unit

---

### Li8Mn3TiO12
Space group P2 (No. 3), 24 atoms in the conventional cell
Cell: a = 4.854 Å, b = 8.287 Å, c = 4.874 Å, β = 90.02 °
Li ×1 at 0.0000 0.9238 0.5000; neighbours 6 O at 2.03–2.11 Å
Li ×1 at 0.0000 0.2304 0.5000; neighbours 6 O at 2.06–2.10 Å
Li ×1 at 0.0000 0.5616 0.0000; neighbours 6 O at 2.02–2.10 Å
Li ×1 at 0.0000 0.2538 0.0000; neighbours 6 O at 2.04–2.13 Å
Li ×1 at 0.5000 0.7577 0.5000; neighbours 6 O at 2.08–2.12 Å
Li ×1 at 0.5000 0.7270 0.0000; neighbours 6 O at 2.10–2.14 Å
Li ×1 at 0.5000 0.4172 0.0000; neighbours 6 O at 2.00–2.10 Å
Li ×1 at 0.5000 0.0695 0.5000; neighbours 6 O at 2.01–2.07 Å
Ti ×1 at 0.0000 0.9003 0.0000; neighbours 6 O at 1.94–1.97 Å, 2 Mn at 2.87 Å
Mn ×1 at 0.0000 0.5797 0.5000; neighbours 6 O at 1.90–1.92 Å
Mn ×1 at 0.5000 0.0859 0.0000; neighbours 6 O at 1.89–1.93 Å, 2 Ti at 2.87 Å
Mn ×1 at 0.5000 0.4031 0.5000; neighbours 6 O at 1.89–1.93 Å
O ×2 at 0.1409 0.7406 0.2550; neighbours 1 Mn at 1.92 Å, 1 Ti at 1.94 Å, 4 Li at 2.05–2.14 Å
O ×2 at 0.1754 0.4182 0.2857; neighbours 2 Mn at 1.89 Å, 4 Li at 2.02–2.13 Å
O ×2 at 0.1795 0.0712 0.2182; neighbours 1 Mn at 1.89 Å, 1 Ti at 1.97 Å, 4 Li at 2.03–2.09 Å
O ×2 at 0.3258 0.5669 0.7153; neighbours 2 Mn at 1.90 Å, 4 Li at 2.04–2.10 Å
O ×2 at 0.3307 0.9212 0.7805; neighbours 1 Mn at 1.92 Å, 1 Ti at 1.94 Å, 4 Li at 2.01–2.11 Å
O ×2 at 0.3516 0.2453 0.7515; neighbours 2 Mn at 1.93 Å, 4 Li at 2.00–2.10 Å
Volume 196.0 Å³ per formula unit, formation energy -54.96 eV per formula unit